## Relaxed crystal structures (calculated, ±3 kJ/mol per atom)

### KNiAl2P3O14
Space group C2/c (No. 15), 84 atoms in the conventional cell
Cell: a = 12.622 Å, b = 10.455 Å, c = 8.635 Å, β = 109.96 °
K ×4 at 0.5000 0.6192 0.7500; neighbours 10 O at 2.85–3.37 Å
Al ×8 at 0.3163 0.0804 0.9192; neighbours 5 O at 1.75–1.97 Å
Ni ×4 at 0.5000 0.2543 0.7500; neighbours 6 O at 1.75–2.06 Å
P ×8 at 0.8003 0.8669 0.8306; neighbours 4 O at 1.52–1.55 Å
P ×4 at 0.5000 0.9955 0.7500; neighbours 4 O at 1.51–1.55 Å
O ×8 at 0.5713 0.9095 0.8867; neighbours 1 P at 1.51 Å, 1 Al at 1.79 Å, 1 K at 3.27 Å
O ×8 at 0.4307 0.0927 0.8120; neighbours 1 P at 1.55 Å, 1 Al at 1.97 Å, 1 Ni at 2.06 Å
O ×8 at 0.4240 0.3806 0.8387; neighbours 1 P at 1.55 Å, 1 Ni at 1.94 Å, 2 K at 2.87–3.35 Å
O ×8 at 0.2637 0.2272 0.8225; neighbours 1 P at 1.53 Å, 1 Al at 1.77 Å, 1 K at 3.37 Å
O ×8 at 0.7949 0.9304 0.9867; neighbours 1 P at 1.53 Å, 1 Al at 1.85 Å, 1 K at 2.85 Å
O ×8 at 0.3904 0.2593 0.5599; neighbours 1 Ni at 1.75 Å
O ×8 at 0.7208 0.9316 0.6772; neighbours 1 P at 1.52 Å, 1 Al at 1.75 Å
Volume 267.8 Å³ per formula unit, formation energy −4602 kJ/mol

---

### KAl11O17
Space group R3m (No. 160), 87 atoms in the conventional cell
Cell: a = 5.575 Å, c = 34.085 Å
K ×3 at 0.3333 0.6667 0.4961; neighbours 7 O at 2.62–3.22 Å
Al ×9 at 0.5017 0.0034 0.5962; neighbours 6 O at 1.81–2.03 Å
Al ×3 at 0.3333 0.6667 0.6665; neighbours 6 O at 1.88 Å
Al ×3 at 0.0000 0.0000 0.4501; neighbours 4 O at 1.70–1.78 Å
Al ×3 at 0.0000 0.0000 0.3499; neighbours 4 O at 1.79 Å
Al ×3 at 0.0000 0.0000 0.5501; neighbours 4 O at 1.71–1.77 Å
Al ×3 at 0.0000 0.0000 0.6497; neighbours 4 O at 1.79–1.82 Å
Al ×9 at 0.0012 0.5006 0.4035; neighbours 6 O at 1.80–2.02 Å
O ×3 at 0.6667 0.3333 0.6303; neighbours 4 Al at 1.80–1.97 Å
O ×3 at 0.6667 0.3333 0.4268; neighbours 3 Al at 1.80 Å
O ×9 at 0.6462 0.8231 0.6338; neighbours 4 Al at 1.79–2.03 Å
O ×9 at 0.8236 0.6471 0.3662; neighbours 4 Al at 1.79–2.02 Å
O ×9 at 0.6623 0.8311 0.4294; neighbours 3 Al at 1.78–1.82 Å, 1 K at 2.77 Å
O ×9 at 0.8324 0.6648 0.5710; neighbours 3 Al at 1.77–1.81 Å
O ×3 at 0.0000 0.0000 0.5000; neighbours 2 Al at 1.70 Å, 3 K at 3.22 Å
O ×3 at 0.3333 0.6667 0.3697; neighbours 4 Al at 1.82–1.97 Å
O ×3 at 0.3333 0.6667 0.5730; neighbours 3 Al at 1.81 Å, 1 K at 2.62 Å
Volume 305.9 Å³ per formula unit, formation energy −9554 kJ/mol

---

### KAlO
Space group Cc (No. 9), 24 atoms in the conventional cell
Cell: a = 8.787 Å, b = 5.344 Å, c = 9.542 Å, β = 109.55 °
K ×4 at 0.6902 0.7216 0.8103; neighbours 6 O at 2.83–3.28 Å
K ×4 at 0.3161 0.7369 0.6876; neighbours 6 O at 2.91–3.35 Å
Al ×4 at 0.5801 0.2109 0.9502; neighbours 2 O at 1.78 Å
Al ×4 at 0.9280 0.7320 0.5531; neighbours 2 O at 1.78–1.80 Å
O ×4 at 0.4851 0.2135 0.7520; neighbours 2 Al at 1.79 Å, 6 K at 2.83–3.20 Å
O ×4 at 0.0237 0.0084 0.5202; neighbours 2 Al at 1.78 Å, 6 K at 2.90–3.35 Å
Volume 52.8 Å³ per formula unit, formation energy −484 kJ/mol

---

### K4Al2O
Space group Cc (No. 9), 28 atoms in the conventional cell
Cell: a = 10.186 Å, b = 15.272 Å, c = 8.833 Å, β = 121.73 °
K ×4 at 0.7128 0.7539 0.4450; neighbours 1 O at 2.87 Å, 3 Al at 3.42–3.88 Å, 8 K at 4.31–4.70 Å
K ×4 at 0.7962 0.9695 0.1766; neighbours 1 O at 2.94 Å, 4 Al at 3.30–3.60 Å, 7 K at 4.10–4.57 Å
K ×4 at 0.3312 0.9781 0.5053; neighbours 1 O at 2.82 Å, 4 Al at 3.38–3.74 Å, 6 K at 4.01–4.52 Å
K ×4 at 0.6109 0.2475 0.3610; neighbours 2 Al at 3.71–3.77 Å, 9 K at 4.01–4.70 Å
Al ×4 at 0.0572 0.9155 0.6373; neighbours 1 O at 1.77 Å, 1 Al at 2.68 Å, 7 K at 3.35–3.88 Å
Al ×4 at 0.0482 0.9187 0.0311; neighbours 1 O at 1.77 Å, 1 Al at 2.68 Å, 6 K at 3.30–3.74 Å
O ×4 at 0.0670 0.9144 0.8435; neighbours 2 Al at 1.77 Å, 3 K at 2.82–2.94 Å
Volume 292.2 Å³ per formula unit, formation energy −350 kJ/mol

---

### KAlO2
Space group P4_12_12 (No. 92), 16 atoms in the conventional cell
Cell: a = 5.481 Å, c = 7.690 Å
K ×4 at 0.2273 0.2273 0.0000; neighbours 6 O at 2.70–3.05 Å
Al ×4 at 0.2113 0.2113 0.5000; neighbours 4 O at 1.75 Å
O ×8 at 0.4103 0.2562 0.3251; neighbours 2 Al at 1.75 Å, 3 K at 2.70–3.05 Å
Volume 57.8 Å³ per formula unit, formation energy −1131 kJ/mol

---

### KAlP4O12
Space group C2/m (No. 12), 72 atoms in the conventional cell
Cell: a = 16.575 Å, b = 12.151 Å, c = 5.046 Å, β = 100.35 °
K ×4 at 0.0922 0.5000 0.2482; neighbours 10 O at 2.74–3.26 Å
Al ×4 at 0.2500 0.2500 0.5000; neighbours 6 O at 1.85–1.90 Å
P ×8 at 0.3099 0.3787 0.0287; neighbours 4 O at 1.48–1.58 Å
P ×8 at 0.9224 0.7230 0.3345; neighbours 4 O at 1.46–1.60 Å
O ×8 at 0.7190 0.6293 0.2662; neighbours 1 P at 1.48 Å, 1 Al at 1.89 Å
O ×8 at 0.8594 0.7157 0.5128; neighbours 1 P at 1.50 Å, 1 Al at 1.85 Å, 1 K at 2.94 Å
O ×8 at 0.2502 0.3455 0.2031; neighbours 1 P at 1.49 Å, 1 Al at 1.90 Å, 1 K at 3.26 Å
O ×8 at 0.8931 0.8149 0.1102; neighbours 2 P at 1.57–1.60 Å
O ×8 at 0.9462 0.6214 0.2139; neighbours 1 P at 1.46 Å, 3 K at 2.74–3.25 Å
O ×4 at 0.0000 0.7859 0.5000; neighbours 2 P at 1.60 Å
O ×4 at 0.3402 0.5000 0.1016; neighbours 2 P at 1.58 Å
Volume 249.9 Å³ per formula unit, formation energy −4623 kJ/mol


## Relaxed crystal structures (±0.7 kcal/mol per atom)

KAl3P8O36
Space group C2/c (No. 15), 192 atoms in the conventional cell
Cell: a = 18.714 Å, b = 9.492 Å, c = 16.508 Å, β = 94.98 °
K ×4 at 0.5000 0.7720 0.2500; neighbours 8 O at 2.60–2.88 Å
Al ×8 at 0.7844 0.9534 0.2879; neighbours 5 O at 1.79–1.90 Å
Al ×4 at 0.5000 0.1538 0.2500; neighbours 6 O at 1.87–1.93 Å
P ×8 at 0.5550 0.4442 0.1608; neighbours 3 O at 1.45–1.49 Å
P ×8 at 0.8926 0.4838 0.3385; neighbours 4 O at 1.50–1.59 Å
P ×8 at 0.8117 0.2085 0.1540; neighbours 4 O at 1.48–1.59 Å
P ×8 at 0.6632 0.1700 0.2811; neighbours 4 O at 1.50–1.62 Å
O ×8 at 0.7839 0.1009 0.5182; neighbours 1 O at 1.21 Å
O ×8 at 0.6552 0.1178 0.1871; neighbours 2 P at 1.59–1.62 Å
O ×8 at 0.5897 0.1550 0.3103; neighbours 1 P at 1.50 Å, 1 Al at 1.88 Å
O ×8 at 0.6156 0.9569 0.0705; neighbours 1 P at 1.55 Å
O ×8 at 0.8686 0.9727 0.3518; neighbours 1 P at 1.49 Å, 1 Al at 1.83 Å
O ×8 at 0.7532 0.3135 0.1494; neighbours 1 P at 1.48 Å, 1 Al at 1.86 Å
O ×8 at 0.5213 0.3469 0.0118; neighbours 1 O at 1.21 Å
O ×8 at 0.8425 0.1733 0.0698; neighbours 1 P at 1.59 Å
O ×8 at 0.6580 0.3437 0.4796; neighbours 1 O at 1.21 Å
O ×8 at 0.7187 0.0716 0.3222; neighbours 1 P at 1.51 Å, 1 Al at 1.79 Å
O ×8 at 0.5316 0.0199 0.1783; neighbours 1 P at 1.51 Å, 1 Al at 1.87 Å, 1 K at 2.72 Å
O ×8 at 0.5139 0.2219 0.0013; neighbours 1 O at 1.21 Å
O ×8 at 0.8103 0.0888 0.2111; neighbours 1 P at 1.48 Å, 1 Al at 1.90 Å
O ×8 at 0.6889 0.3204 0.2807; neighbours 1 P at 1.51 Å, 1 Al at 1.80 Å
O ×8 at 0.8876 0.2678 0.1366; neighbours 1 P at 1.58 Å, 1 K at 2.69 Å
O ×8 at 0.8614 0.3543 0.2978; neighbours 1 P at 1.50 Å, 1 K at 2.88 Å
O ×8 at 0.5025 0.5568 0.1528; neighbours 1 P at 1.45 Å, 1 K at 2.60 Å
O ×8 at 0.5361 0.3008 0.1841; neighbours 1 P at 1.47 Å, 1 Al at 1.93 Å
Volume 730.3 Å³ per formula unit, formation energy -2036 kcal/mol

KAlP2O7
Space group P2_1/c (No. 14), 44 atoms in the conventional cell
Cell: a = 7.286 Å, b = 9.628 Å, c = 8.022 Å, β = 107.05 °
K ×4 at 0.6778 0.8197 0.5560; neighbours 10 O at 2.73–3.18 Å
Al ×4 at 0.7364 0.0999 0.2613; neighbours 6 O at 1.84–1.92 Å
P ×4 at 0.6303 0.4046 0.3328; neighbours 4 O at 1.48–1.60 Å
P ×4 at 0.9385 0.1335 0.6904; neighbours 4 O at 1.50–1.61 Å
O ×4 at 0.9461 0.2845 0.7466; neighbours 1 P at 1.52 Å, 1 Al at 1.92 Å, 1 K at 2.75 Å
O ×4 at 0.4854 0.9950 0.7229; neighbours 1 P at 1.51 Å, 1 Al at 1.89 Å, 2 K at 2.78–2.84 Å
O ×4 at 0.8201 0.1052 0.5060; neighbours 1 P at 1.50 Å, 1 Al at 1.88 Å, 1 K at 3.01 Å
O ×4 at 0.6480 0.0911 0.0218; neighbours 1 P at 1.48 Å, 1 Al at 1.84 Å, 1 K at 3.16 Å
O ×4 at 0.8333 0.0494 0.8102; neighbours 2 P at 1.60 Å, 1 K at 3.00 Å
O ×4 at 0.5867 0.2608 0.2545; neighbours 1 P at 1.51 Å, 1 Al at 1.89 Å, 2 K at 2.73–2.89 Å
O ×4 at 0.1386 0.4263 0.2351; neighbours 1 P at 1.51 Å, 1 Al at 1.90 Å, 2 K at 2.98–3.18 Å
Volume 134.5 Å³ per formula unit, formation energy -725 kcal/mol